# Mixtures of solids and their lowest-energy products at 0 K (calculated)

3 OsBr4 + 4 Ru → 3 Os + 4 RuBr3   -374 ± 40 kJ/mol
3 ZrO2 + 4 Gd → 3 Zr + 2 Gd2O3   -379 ± 20 kJ/mol
PuF4 + MoF6: no products of lower energy found
Ga2Se3 + 2 Lu → 2 Ga + Lu2Se3   -664 ± 30 kJ/mol